## Crystal structures (computed, ±0.03 eV/atom)

### NaLa2Hf2P3S3O24
Space group P1 (No. 1), 105 atoms in the conventional cell
Cell: a = 8.607 Å, b = 8.709 Å, c = 23.830 Å, α = 89.95 °, β = 89.44 °, γ = 61.30 °
Na: neighbours 5 to 6 O at 2.28–2.89 Å
La: neighbours 6 to 9 O at 2.26–3.36 Å
Hf: neighbours 6 O at 1.96–2.20 Å
P: neighbours 4 O at 1.50–1.58 Å
S: neighbours 4 O at 1.45–1.50 Å
O: neighbours 0 to 1 P at 1.50–1.58 Å, 0 to 1 Hf at 1.96–2.20 Å, 0 to 2 La at 2.26–3.36 Å, 0 to 1 S at 1.45–1.50 Å, 0 to 1 Na at 2.28–2.89 Å
Volume 522.2 Å³ per formula unit, formation energy -2.701 eV/atom

### Na3La2Hf2P5SO24
Space group P1 (No. 1), 111 atoms in the conventional cell
Cell: a = 8.857 Å, b = 8.869 Å, c = 22.966 Å, α = 90.13 °, β = 90.00 °, γ = 118.96 °
Na: neighbours 5 to 8 O at 2.27–3.03 Å
La: neighbours 7 to 8 O at 2.28–3.20 Å
Hf: neighbours 6 O at 1.99–2.22 Å
P: neighbours 4 O at 1.50–1.58 Å
S: neighbours 4 O at 1.45–1.49 Å
O: neighbours 0 to 1 S at 1.45–1.49 Å, 0 to 1 Hf at 1.99–2.22 Å, 0 to 1 P at 1.50–1.58 Å, 0 to 2 La at 2.28–3.20 Å, 0 to 2 Na at 2.27–3.03 Å
Volume 526.2 Å³ per formula unit, formation energy -2.925 eV/atom

### Na4LaHfSi2PO12
Space group Cc (No. 9), 84 atoms in the conventional cell
Cell: a = 15.394 Å, b = 9.310 Å, c = 9.019 Å, β = 124.29 °
Na ×4 at 0.1659 0.9062 0.6197; neighbours 7 O at 2.23–2.64 Å
Na ×4 at 0.0386 0.3877 0.2257; neighbours 8 O at 2.29–3.04 Å
Na ×4 at 0.3201 0.4267 0.8778; neighbours 7 O at 2.37–2.94 Å
Na ×4 at 0.2755 0.2674 0.5246; neighbours 5 O at 2.26–2.70 Å
La ×4 at 0.4087 0.2665 0.3099; neighbours 8 O at 2.27–2.86 Å
Hf ×4 at 0.1012 0.2536 0.6630; neighbours 6 O at 2.01–2.20 Å
Si ×4 at 0.0017 0.0507 0.2544; neighbours 4 O at 1.60–1.66 Å
Si ×4 at 0.1551 0.5680 0.5425; neighbours 4 O at 1.59–1.65 Å
P ×4 at 0.3343 0.0784 0.9592; neighbours 4 O at 1.51–1.58 Å
O ×4 at 0.2969 0.1004 0.0810; neighbours 1 P at 1.51 Å, 1 Na at 2.23 Å, 1 La at 2.37 Å
O ×4 at 0.3814 0.5136 0.1803; neighbours 1 Si at 1.61 Å, 3 Na at 2.47–2.50 Å, 1 La at 2.51 Å
O ×4 at 0.5353 0.0985 0.4692; neighbours 1 Si at 1.59 Å, 1 La at 2.27 Å, 2 Na at 2.29–2.97 Å
O ×4 at 0.1685 0.3881 0.8796; neighbours 1 Si at 1.65 Å, 1 Hf at 2.04 Å, 2 Na at 2.37–2.67 Å
O ×4 at 0.0590 0.1084 0.7875; neighbours 1 Si at 1.66 Å, 1 Hf at 2.08 Å, 1 Na at 2.48 Å, 1 La at 2.70 Å
O ×4 at 0.9414 0.3376 0.5467; neighbours 1 P at 1.58 Å, 1 Hf at 2.20 Å, 1 La at 2.86 Å, 2 Na at 2.94 Å
O ×4 at 0.2363 0.3502 0.2305; neighbours 1 Si at 1.62 Å, 4 Na at 2.41–3.04 Å, 1 La at 2.45 Å
O ×4 at 0.5113 0.3525 0.6177; neighbours 1 Si at 1.60 Å, 2 Na at 2.38–2.42 Å, 1 La at 2.43 Å
O ×4 at 0.3449 0.0816 0.4404; neighbours 1 P at 1.52 Å, 3 Na at 2.37–2.64 Å, 1 La at 2.57 Å
O ×4 at 0.2532 0.1500 0.7757; neighbours 1 P at 1.55 Å, 1 Hf at 2.18 Å, 3 Na at 2.61–2.73 Å
O ×4 at 0.0567 0.1280 0.4499; neighbours 1 Si at 1.63 Å, 1 Hf at 2.01 Å, 1 Na at 2.56 Å
O ×4 at 0.1638 0.3915 0.5645; neighbours 1 Si at 1.65 Å, 1 Hf at 2.08 Å, 3 Na at 2.26–2.53 Å
Volume 267.0 Å³ per formula unit, formation energy -3.004 eV/atom

### Na3LaHfSiP2O12
Space group Cc (No. 9), 80 atoms in the conventional cell
Cell: a = 15.909 Å, b = 9.190 Å, c = 9.104 Å, β = 124.14 °
Na ×4 at 0.2466 0.7939 0.5005; neighbours 6 O at 2.29–2.84 Å
Na ×4 at 0.5071 0.8793 0.7521; neighbours 7 O at 2.39–2.89 Å
Na ×4 at 0.8249 0.0632 0.8974; neighbours 7 O at 2.31–2.97 Å
La ×4 at 0.3931 0.7682 0.3493; neighbours 6 O at 2.19–2.47 Å
Hf ×4 at 0.6001 0.7413 0.1449; neighbours 6 O at 2.03–2.20 Å
Si ×4 at 0.3540 0.1290 0.4412; neighbours 4 O at 1.60–1.66 Å
P ×4 at 0.5007 0.5446 0.7733; neighbours 4 O at 1.51–1.56 Å
P ×4 at 0.6456 0.0851 0.0463; neighbours 4 O at 1.51–1.57 Å
O ×4 at 0.3526 0.9585 0.4833; neighbours 1 Si at 1.62 Å, 2 Na at 2.33–2.41 Å, 1 La at 2.42 Å
O ×4 at 0.6544 0.9170 0.0542; neighbours 1 P at 1.55 Å, 1 Hf at 2.20 Å, 3 Na at 2.44–2.76 Å
O ×4 at 0.5523 0.4289 0.7230; neighbours 1 P at 1.56 Å, 1 Hf at 2.03 Å
O ×4 at 0.9479 0.9736 0.8495; neighbours 1 P at 1.51 Å, 1 Na at 2.38 Å, 1 La at 2.39 Å
O ×4 at 0.7368 0.1453 0.2177; neighbours 1 P at 1.52 Å, 1 La at 2.36 Å, 2 Na at 2.40–2.84 Å
O ×4 at 0.2491 0.1769 0.2524; neighbours 1 Si at 1.65 Å, 1 Hf at 2.08 Å, 2 Na at 2.29–2.67 Å
O ×4 at 0.6353 0.1342 0.8722; neighbours 1 P at 1.57 Å, 1 Hf at 2.15 Å, 2 Na at 2.89–2.97 Å
O ×4 at 0.3577 0.2394 0.5802; neighbours 1 Si at 1.60 Å, 1 La at 2.19 Å, 1 Na at 2.31 Å
O ×4 at 0.5519 0.1291 0.0397; neighbours 1 P at 1.51 Å, 1 La at 2.32 Å, 1 Na at 2.41 Å
O ×4 at 0.4599 0.1690 0.4546; neighbours 1 Si at 1.66 Å, 1 Hf at 2.08 Å, 1 Na at 2.39 Å
O ×4 at 0.4248 0.6362 0.6117; neighbours 1 P at 1.53 Å, 1 La at 2.47 Å, 3 Na at 2.49–2.82 Å
O ×4 at 0.5851 0.6457 0.9163; neighbours 1 P at 1.55 Å, 1 Hf at 2.15 Å, 2 Na at 2.30–2.51 Å
Volume 275.4 Å³ per formula unit, formation energy -2.971 eV/atom

### NaLaHfSiS2O12
Space group Cc (No. 9), 216 atoms in the conventional cell
Cell: a = 15.922 Å, b = 9.164 Å, c = 23.495 Å, β = 90.02 °
Na ×4 at 0.5313 0.6925 0.5149; neighbours 6 O at 2.29–2.79 Å
Na ×4 at 0.6773 0.2054 0.1795; neighbours 5 O at 2.26–2.58 Å
Na ×4 at 0.9230 0.3692 0.8474; neighbours 6 O at 2.27–2.89 Å
La ×4 at 0.9972 0.0093 0.3639; neighbours 6 O at 2.24–2.48 Å
La ×4 at 0.6610 0.9969 0.0325; neighbours 6 O at 2.18–2.48 Å
La ×4 at 0.8341 0.5048 0.6981; neighbours 6 O at 2.25–2.48 Å
Hf ×4 at 0.5043 0.5057 0.6472; neighbours 6 O at 1.95–2.22 Å
Hf ×4 at 0.6561 0.0051 0.3147; neighbours 6 O at 1.94–2.21 Å
Hf ×4 at 0.8299 0.4966 0.9811; neighbours 6 O at 1.96–2.15 Å
Si ×4 at 0.5163 0.7786 0.7499; neighbours 4 O at 1.59–1.65 Å
Si ×4 at 0.5122 0.8924 0.4186; neighbours 4 O at 1.60–1.65 Å
Si ×4 at 0.6809 0.3934 0.0833; neighbours 4 O at 1.59–1.65 Å
S ×4 at 0.8469 0.9018 0.7478; neighbours 4 O at 1.45–1.48 Å
S ×4 at 0.6291 0.3224 0.7471; neighbours 4 O at 1.45–1.49 Å
S ×4 at 0.6873 0.2826 0.4139; neighbours 4 O at 1.44–1.49 Å
S ×4 at 0.7896 0.8297 0.4142; neighbours 4 O at 1.45–1.49 Å
S ×4 at 0.8558 0.7735 0.0801; neighbours 4 O at 1.44–1.49 Å
S ×4 at 0.9582 0.3229 0.0815; neighbours 4 O at 1.45–1.49 Å
O ×4 at 0.5312 0.6784 0.6926; neighbours 1 Si at 1.65 Å, 1 Hf at 1.96 Å, 1 Na at 2.58 Å
O ×4 at 0.8924 0.9796 0.7022; neighbours 1 S at 1.48 Å, 1 Hf at 2.22 Å
O ×4 at 0.5737 0.3564 0.6975; neighbours 1 S at 1.49 Å, 1 Hf at 2.12 Å
O ×4 at 0.9981 0.8171 0.3051; neighbours 1 Si at 1.59 Å, 1 La at 2.24 Å, 1 Na at 2.31 Å
O ×4 at 0.5967 0.6076 0.2977; neighbours 1 S at 1.45 Å, 1 La at 2.40 Å
O ×4 at 0.9021 0.1282 0.2956; neighbours 1 S at 1.45 Å, 1 La at 2.46 Å
O ×4 at 0.7023 0.1825 0.3648; neighbours 1 S at 1.49 Å, 1 Hf at 2.14 Å
O ×4 at 0.5592 0.9635 0.3622; neighbours 1 Si at 1.65 Å, 1 Hf at 1.94 Å, 1 Na at 2.68 Å
O ×4 at 0.7306 0.8577 0.3672; neighbours 1 S at 1.47 Å, 1 Hf at 2.18 Å
O ×4 at 0.6573 0.7997 0.9622; neighbours 1 S at 1.44 Å, 1 La at 2.45 Å
O ×4 at 0.7681 0.0868 0.9643; neighbours 1 S at 1.45 Å, 1 La at 2.48 Å
O ×4 at 0.5676 0.0881 0.9749; neighbours 1 Si at 1.60 Å, 1 La at 2.18 Å, 1 Na at 2.29 Å
O ×4 at 0.8772 0.6693 0.0334; neighbours 1 S at 1.49 Å, 1 Hf at 2.14 Å, 1 Na at 2.79 Å
O ×4 at 0.7317 0.4617 0.0296; neighbours 1 Si at 1.62 Å, 1 Hf at 1.96 Å
O ×4 at 0.9042 0.3481 0.0308; neighbours 1 S at 1.49 Å, 1 Hf at 2.15 Å
O ×4 at 0.8364 0.3017 0.6323; neighbours 1 S at 1.44 Å, 1 La at 2.42 Å
O ×4 at 0.9350 0.5750 0.6263; neighbours 1 S at 1.46 Å, 1 La at 2.42 Å
O ×4 at 0.7297 0.5864 0.6419; neighbours 1 Si at 1.59 Å, 1 La at 2.25 Å, 1 Na at 2.26 Å
O ×4 at 0.9326 0.1365 0.5877; neighbours 1 S at 1.49 Å, 1 Hf at 2.17 Å, 1 Na at 2.38 Å
O ×4 at 0.9433 0.8282 0.6012; neighbours 1 S at 1.48 Å, 1 Hf at 2.18 Å
O ×4 at 0.5887 0.5246 0.5877; neighbours 1 Si at 1.65 Å, 1 Hf at 1.95 Å, 1 Na at 2.48 Å
O ×4 at 0.6283 0.3967 0.3983; neighbours 1 S at 1.45 Å, 1 La at 2.46 Å
O ×4 at 0.9946 0.2200 0.4140; neighbours 1 Si at 1.61 Å, 1 La at 2.26 Å, 1 Na at 2.45 Å
O ×4 at 0.8755 0.8616 0.3958; neighbours 1 S at 1.47 Å, 1 La at 2.48 Å, 1 Na at 2.52 Å
O ×4 at 0.6074 0.1377 0.2586; neighbours 1 Si at 1.65 Å, 1 Hf at 1.95 Å, 1 Na at 2.26 Å
O ×4 at 0.6274 0.8378 0.2546; neighbours 1 S at 1.48 Å, 1 Hf at 2.13 Å
O ×4 at 0.7749 0.0075 0.2657; neighbours 1 S at 1.48 Å, 1 Hf at 2.21 Å
O ×4 at 0.7871 0.8664 0.0626; neighbours 1 S at 1.45 Å, 1 La at 2.44 Å
O ×4 at 0.6591 0.2211 0.0755; neighbours 1 Si at 1.63 Å, 1 La at 2.29 Å, 2 Na at 2.46–2.61 Å
O ×4 at 0.5463 0.8407 0.0669; neighbours 1 S at 1.45 Å, 1 La at 2.46 Å
O ×4 at 0.7697 0.6497 0.9276; neighbours 1 S at 1.49 Å, 1 Hf at 2.11 Å
O ×4 at 0.7857 0.3295 0.9260; neighbours 1 S at 1.49 Å, 1 Hf at 2.12 Å, 1 Na at 2.89 Å
O ×4 at 0.9254 0.5147 0.9254; neighbours 1 Si at 1.63 Å, 1 Hf at 2.01 Å, 1 Na at 2.27 Å
O ×4 at 0.9421 0.3970 0.7454; neighbours 1 Si at 1.61 Å, 1 La at 2.27 Å, 1 Na at 2.43 Å
O ×4 at 0.8132 0.7643 0.7249; neighbours 1 S at 1.47 Å, 1 Na at 2.43 Å, 1 La at 2.48 Å
O ×4 at 0.7147 0.3685 0.7362; neighbours 1 S at 1.45 Å, 1 La at 2.45 Å
Volume 285.7 Å³ per formula unit, formation energy -2.608 eV/atom

### Na5La3HfSi3S3O24
Space group P1 (No. 1), 117 atoms in the conventional cell
Cell: a = 8.966 Å, b = 8.983 Å, c = 23.095 Å, α = 88.42 °, β = 89.29 °, γ = 62.43 °
Na: neighbours 5 to 9 O at 2.14–3.02 Å
La: neighbours 7 to 8 O at 2.27–3.24 Å
Hf: neighbours 6 O at 1.97–2.35 Å
Si: neighbours 4 O at 1.57–1.70 Å
S: neighbours 4 O at 1.45–1.51 Å
O: neighbours 0 to 1 S at 1.45–1.51 Å, 0 to 2 La at 2.27–3.24 Å, 0 to 3 Na at 2.14–3.02 Å, 0 to 1 Si at 1.57–1.70 Å, 0 to 1 Hf at 1.97–2.35 Å
Volume 549.4 Å³ per formula unit, formation energy -2.730 eV/atom


## Crystal structures (±0.7 kcal/mol per atom)

Na14La4Hf4Si9S3O48
Space group P1 (No. 1), 246 atoms in the conventional cell
Cell: a = 9.292 Å, b = 15.952 Å, c = 22.107 Å, α = 89.94 °, β = 89.99 °, γ = 89.93 °
Na: neighbours 4 to 8 O at 2.14–3.05 Å
La: neighbours 7 to 9 O at 2.26–3.37 Å
Hf: neighbours 6 O at 1.94–2.41 Å
Si: neighbours 4 O at 1.59–1.68 Å
S: neighbours 4 O at 1.45–1.52 Å
O: neighbours 0 to 1 Si at 1.59–1.68 Å, 0 to 4 Na at 2.14–3.05 Å, 0 to 2 La at 2.26–3.37 Å, 0 to 1 S at 1.45–1.52 Å, 0 to 1 Hf at 1.94–2.41 Å
Volume 1092.3 Å³ per formula unit, formation energy -5480 kcal/mol

Na10La4Hf4Si7S5O48
Space group P1 (No. 1), 234 atoms in the conventional cell
Cell: a = 9.004 Å, b = 15.922 Å, c = 22.479 Å, α = 87.68 °, β = 89.96 °, γ = 89.74 °
Na: neighbours 4 to 8 O at 2.18–3.05 Å
La: neighbours 6 to 8 O at 2.20–3.34 Å
Hf: neighbours 6 to 7 O at 1.94–2.79 Å
Si: neighbours 4 O at 1.58–1.68 Å
S: neighbours 4 O at 1.43–1.51 Å
O: neighbours 0 to 1 S at 1.43–1.51 Å, 0 to 4 Na at 2.18–3.05 Å, 0 to 2 La at 2.20–3.34 Å, 0 to 1 Si at 1.58–1.68 Å, 0 to 1 Hf at 1.94–2.79 Å
Volume 1073.3 Å³ per formula unit, formation energy -4994 kcal/mol

Na4La2Hf2Si3S3O24
Space group P1 (No. 1), 114 atoms in the conventional cell
Cell: a = 8.805 Å, b = 9.043 Å, c = 23.408 Å, α = 89.90 °, β = 89.90 °, γ = 61.22 °
Na: neighbours 5 to 8 O at 2.22–3.05 Å
La: neighbours 7 to 8 O at 2.19–3.35 Å, 0 to 1 Si at 2.97 Å
Hf: neighbours 6 O at 1.91–2.40 Å
Si: neighbours 4 O at 1.58–1.69 Å, 0 to 1 La at 2.97 Å
S: neighbours 4 O at 1.44–1.53 Å
O: neighbours 0 to 1 Si at 1.58–1.69 Å, 0 to 2 Na at 2.22–3.05 Å, 0 to 2 La at 2.19–3.35 Å, 0 to 1 S at 1.44–1.53 Å, 0 to 1 Hf at 1.91–2.40 Å
Volume 544.5 Å³ per formula unit, formation energy -2388 kcal/mol

Na3LaHf3Si3S3O24
Space group P1 (No. 1), 111 atoms in the conventional cell
Cell: a = 8.928 Å, b = 8.976 Å, c = 22.546 Å, α = 89.88 °, β = 89.94 °, γ = 60.98 °
Na: neighbours 4 to 8 O at 2.22–3.03 Å
La: neighbours 7 O at 2.23–3.11 Å
Hf: neighbours 6 O at 1.91–2.39 Å
Si: neighbours 4 O at 1.59–1.68 Å
S: neighbours 4 O at 1.44–1.49 Å
O: neighbours 0 to 1 S at 1.44–1.49 Å, 0 to 1 La at 2.23–3.11 Å, 0 to 1 Si at 1.59–1.68 Å, 0 to 2 Na at 2.22–3.03 Å, 0 to 1 Hf at 1.91–2.39 Å
Volume 526.6 Å³ per formula unit, formation energy -2345 kcal/mol

Na3LaHfSi2SO12
Space group P1 (No. 1), 120 atoms in the conventional cell
Cell: a = 9.153 Å, b = 9.230 Å, c = 22.260 Å, α = 90.87 °, β = 90.40 °, γ = 118.89 °
Na: neighbours 4 to 7 O at 2.20–2.98 Å
La: neighbours 7 to 8 O at 2.25–3.41 Å
Hf: neighbours 6 O at 1.99–2.31 Å
Si: neighbours 4 O at 1.59–1.67 Å
S: neighbours 4 O at 1.45–1.49 Å
O: neighbours 0 to 1 Si at 1.59–1.67 Å, 0 to 3 Na at 2.20–2.98 Å, 0 to 2 La at 2.25–3.41 Å, 0 to 1 S at 1.45–1.49 Å, 0 to 1 Hf at 1.99–2.31 Å
Volume 274.3 Å³ per formula unit, formation energy -1303 kcal/mol

NaLaHfZrO6
Space group F-43m (No. 216), 40 atoms in the conventional cell
Cell: a = 8.182 Å
Na ×4 at 0.0000 0.5000 0.0000
La ×4 at 0.5000 0.5000 0.0000
Hf ×4 at 0.7500 0.2500 0.7500
Zr ×4 at 0.7500 0.7500 0.7500
O ×24 at 0.0005 0.2500 0.2500
Volume 136.9 Å³ per formula unit, formation energy -789 kcal/mol